Crystal structures (calculated, machine-learned potential, ±0.03 eV per atom)

Mg2Mn2O5
Space group Pbam (No. 55), 18 atoms in the conventional cell
Cell: a = 5.250 Å, b = 10.161 Å, c = 3.630 Å
Mg ×4 at 0.7717 0.8972 0.5000; neighbours 6 O at 2.03–2.53 Å
Mn ×4 at 0.7295 0.6294 0.0000; neighbours 5 O at 1.86–2.04 Å
O ×2 at 0.0000 0.5000 0.0000; neighbours 2 Mn at 1.94 Å, 4 Mg at 2.53 Å
O ×4 at 0.6238 0.3150 0.0000; neighbours 2 Mn at 1.94–2.04 Å, 2 Mg at 2.07 Å
O ×4 at 0.8171 0.0955 0.5000; neighbours 2 Mn at 1.86 Å, 2 Mg at 2.03–2.16 Å
Volume 96.8 Å³ per formula unit, formation energy -20.43 eV per formula unit

Li5Ti3O8
Space group R-3m (No. 166), 48 atoms in the conventional cell
Cell: a = 5.814 Å, c = 14.323 Å
Li ×9 at 0.1667 0.8333 0.3333; neighbours 6 O at 2.10–2.16 Å
Li ×3 at 0.3333 0.6667 0.1667; neighbours 6 O at 2.07 Å
Li ×3 at 0.6667 0.3333 0.3333; neighbours 6 O at 2.06 Å
Ti ×9 at 0.3333 0.1667 0.1667; neighbours 6 O at 1.97–2.02 Å
O ×6 at 0.6667 0.3333 0.0886; neighbours 3 Ti at 2.02 Å, 3 Li at 2.10 Å
O ×18 at 0.5080 0.4920 0.2425; neighbours 2 Ti at 1.97 Å, 4 Li at 2.06–2.16 Å
Volume 139.8 Å³ per formula unit, formation energy -45.63 eV per formula unit
Same arrangement of atoms: Li5Co3O8

Crystal structures (±0.05 eV per atom)

TcB
Space group P6_3/mmc (No. 194), 4 atoms in the conventional cell
Cell: a = 2.854 Å, c = 5.921 Å
Tc ×2 at 0.0000 0.0000 0.0000; neighbours 6 B at 2.21 Å, 8 Tc at 2.85–2.96 Å
B ×2 at 0.6667 0.3333 0.7500; neighbours 6 Tc at 2.21 Å
Volume 20.9 Å³ per formula unit, formation energy -0.42 eV per formula unit

Ca3Bi2As2O12
Space group P1 (No. 1), 19 atoms in the conventional cell
Cell: a = 5.701 Å, b = 6.916 Å, c = 7.279 Å, α = 76.85 °, β = 82.23 °, γ = 82.58 °
Ca ×1 at 0.8471 0.0906 0.6766; neighbours 7 O at 2.31–3.03 Å
Ca ×1 at 0.7991 0.6894 0.0647; neighbours 7 O at 2.30–3.09 Å
Ca ×1 at 0.3012 0.2966 0.9294; neighbours 7 O at 2.28–2.63 Å
Bi ×1 at 0.3359 0.4478 0.4247; neighbours 5 O at 2.02–2.10 Å
Bi ×1 at 0.7836 0.6383 0.5548; neighbours 7 O at 2.17–2.71 Å
As ×1 at 0.7512 0.1579 0.1779; neighbours 4 O at 1.66–1.78 Å
As ×1 at 0.3067 0.8236 0.8508; neighbours 4 O at 1.66–1.71 Å
O ×1 at 0.5763 0.3710 0.6296; neighbours 2 Bi at 2.10–2.25 Å, 2 Ca at 2.31–2.50 Å
O ×1 at 0.8551 0.0168 0.3717; neighbours 1 As at 1.66 Å, 1 Ca at 2.38 Å, 1 Bi at 2.71 Å
O ×1 at 0.4478 0.6074 0.9615; neighbours 1 As at 1.69 Å, 2 Ca at 2.41–2.47 Å
O ×1 at 0.5425 0.6774 0.3388; neighbours 2 Bi at 2.03–2.17 Å, 1 Ca at 2.30 Å
O ×1 at 0.0635 0.7632 0.7687; neighbours 1 As at 1.71 Å, 2 Ca at 2.43–2.45 Å, 1 Bi at 2.71 Å
O ×1 at 0.0441 0.6021 0.3098; neighbours 2 Bi at 2.03–2.20 Å, 1 Ca at 2.34 Å
O ×1 at 0.4564 0.2561 0.2443; neighbours 1 As at 1.78 Å, 1 Bi at 2.07 Å, 1 Ca at 2.51 Å
O ×1 at 0.0944 0.3427 0.6435; neighbours 2 Bi at 2.02–2.55 Å, 2 Ca at 2.33–2.47 Å
O ×1 at 0.1817 0.9853 0.9817; neighbours 1 As at 1.66 Å, 3 Ca at 2.28–3.09 Å
O ×1 at 0.5093 0.9258 0.6788; neighbours 1 As at 1.68 Å, 1 Ca at 2.36 Å, 1 Bi at 2.62 Å
O ×1 at 0.6823 0.0498 0.0098; neighbours 1 As at 1.68 Å, 3 Ca at 2.45–2.63 Å
O ×1 at 0.9078 0.3506 0.0779; neighbours 1 As at 1.67 Å, 2 Ca at 2.33–2.38 Å
Volume 275.4 Å³ per formula unit, formation energy -38.24 eV per formula unit

Na5Al3HfP6O24
Space group P1 (No. 1), 117 atoms in the conventional cell
Cell: a = 8.532 Å, b = 8.534 Å, c = 21.459 Å, α = 90.15 °, β = 90.05 °, γ = 119.89 °
Na: neighbours 6 to 9 O at 2.25–3.00 Å
Hf: neighbours 6 O at 1.98–2.12 Å
Al: neighbours 6 O at 1.80–2.02 Å
P: neighbours 4 O at 1.50–1.57 Å
O: neighbours 1 P at 1.50–1.57 Å, 0 to 1 Al at 1.80–2.02 Å, 0 to 3 Na at 2.25–3.00 Å, 0 to 1 Hf at 1.98–2.12 Å
Volume 451.6 Å³ per formula unit, formation energy -112.33 eV per formula unit

Sr2FeWO6
Space group P-1 (No. 2), 20 atoms in the conventional cell
Cell: a = 5.543 Å, b = 5.617 Å, c = 9.644 Å, α = 74.47 °, β = 73.31 °, γ = 60.45 °
Sr ×2 at 0.1241 0.1237 0.6270; neighbours 12 O at 2.58–3.10 Å
Sr ×2 at 0.6259 0.6262 0.1231; neighbours 12 O at 2.58–3.09 Å
Fe ×1 at 0.0000 0.0000 0.0000; neighbours 6 O at 2.04–2.11 Å
Fe ×1 at 0.5000 0.5000 0.5000; neighbours 6 O at 2.04–2.11 Å
W ×2 at 0.2513 0.2507 0.2511; neighbours 6 O at 1.89–1.94 Å
O ×2 at 0.8635 0.3919 0.8688; neighbours 1 W at 1.92 Å, 1 Fe at 2.11 Å, 4 Sr at 2.74–2.80 Å
O ×2 at 0.3758 0.8927 0.3693; neighbours 1 W at 1.92 Å, 1 Fe at 2.11 Å, 4 Sr at 2.74–2.81 Å
O ×2 at 0.4044 0.8922 0.8912; neighbours 1 W at 1.94 Å, 1 Fe at 2.04 Å, 4 Sr at 2.59–3.04 Å
O ×2 at 0.9179 0.3905 0.3924; neighbours 1 W at 1.89 Å, 1 Fe at 2.09 Å, 4 Sr at 2.58–3.09 Å
O ×2 at 0.4406 0.3511 0.3484; neighbours 1 W at 1.93 Å, 1 Fe at 2.04 Å, 4 Sr at 2.58–3.10 Å
O ×2 at 0.9287 0.8468 0.8488; neighbours 1 W at 1.90 Å, 1 Fe at 2.09 Å, 4 Sr at 2.59–3.04 Å
Volume 123.7 Å³ per formula unit, formation energy -26.96 eV per formula unit

PuB4ClO8
Space group Cc (No. 9), 56 atoms in the conventional cell
Cell: a = 6.391 Å, b = 11.108 Å, c = 9.046 Å, β = 104.02 °
Pu ×4 at 0.9066 0.7035 0.6033; neighbours 8 O at 1.99–2.71 Å, 2 Cl at 2.77–2.85 Å
B ×4 at 0.4321 0.5348 0.6844; neighbours 3 O at 1.35–1.39 Å
B ×4 at 0.2452 0.9019 0.7567; neighbours 4 O at 1.43–1.50 Å
B ×4 at 0.4999 0.7445 0.7711; neighbours 4 O at 1.43–1.49 Å
B ×4 at 0.5880 0.9480 0.7060; neighbours 3 O at 1.35–1.40 Å
Cl ×4 at 0.5468 0.8181 0.4258; neighbours 2 Pu at 2.77–2.85 Å
O ×4 at 0.2829 0.7827 0.7090; neighbours 2 B at 1.43 Å, 1 Pu at 2.52 Å
O ×4 at 0.0197 0.9239 0.6886; neighbours 2 B at 1.35–1.44 Å, 1 Pu at 2.62 Å
O ×4 at 0.2102 0.5410 0.6649; neighbours 2 B at 1.39 Å, 1 Pu at 2.61 Å
O ×4 at 0.2891 0.9068 0.9276; neighbours 1 B at 1.50 Å, 1 Pu at 2.00 Å
O ×4 at 0.5559 0.6354 0.7016; neighbours 2 B at 1.36–1.45 Å, 1 Pu at 2.71 Å
O ×4 at 0.5248 0.7278 0.9374; neighbours 1 B at 1.49 Å, 1 Pu at 1.99 Å
O ×4 at 0.6601 0.8353 0.7482; neighbours 2 B at 1.36–1.49 Å, 1 Pu at 2.71 Å
O ×4 at 0.3888 0.9878 0.7086; neighbours 2 B at 1.35–1.46 Å, 1 Pu at 2.59 Å
Volume 155.8 Å³ per formula unit, formation energy -36.04 eV per formula unit

C3H8N4O5S3
Space group Cc (No. 9), 92 atoms in the conventional cell
Cell: a = 5.283 Å, b = 19.468 Å, c = 9.931 Å, β = 100.16 °
H ×4 at 0.8488 0.0286 0.1539; neighbours 1 N at 1.02 Å
H ×4 at 0.2940 0.4581 0.2577; neighbours 1 N at 1.02 Å
H ×4 at 0.5914 0.1356 0.1709; neighbours 1 N at 1.03 Å
H ×4 at 0.4694 0.1695 0.6934; neighbours 1 N at 1.02 Å
H ×4 at 0.2780 0.2320 0.5932; neighbours 1 N at 1.02 Å
H ×4 at 0.2552 0.1701 0.8897; neighbours 1 C at 1.08 Å
H ×4 at 0.0455 0.2423 0.8894; neighbours 1 C at 1.09 Å
H ×4 at 0.2233 0.2107 0.0468; neighbours 1 C at 1.09 Å
C ×4 at 0.5954 0.0440 0.2827; neighbours 2 N at 1.31–1.34 Å, 1 S at 1.72 Å
C ×4 at 0.3159 0.0989 0.4140; neighbours 1 N at 1.29 Å, 2 S at 1.74–1.78 Å
C ×4 at 0.1248 0.1968 0.9449; neighbours 3 H at 1.08 Å, 1 S at 1.75 Å
S ×4 at 0.4466 0.0170 0.4147; neighbours 2 C at 1.72 Å
S ×4 at 0.1446 0.1238 0.5455; neighbours 2 O at 1.43 Å, 1 N at 1.58 Å, 1 C at 1.78 Å
S ×4 at 0.8711 0.1413 0.9615; neighbours 3 O at 1.45–1.47 Å, 1 C at 1.75 Å
N ×4 at 0.7615 0.0080 0.2286; neighbours 2 H at 1.02 Å, 1 C at 1.31 Å
N ×4 at 0.3683 0.1402 0.3215; neighbours 1 C at 1.29 Å, 1 N at 1.35 Å
N ×4 at 0.5217 0.1081 0.2456; neighbours 1 H at 1.03 Å, 1 C at 1.34 Å, 1 N at 1.35 Å
N ×4 at 0.3028 0.1831 0.6303; neighbours 2 H at 1.02 Å, 1 S at 1.58 Å
O ×4 at 0.1601 0.0635 0.6285; neighbours 1 S at 1.43 Å
O ×4 at 0.9034 0.1508 0.4798; neighbours 1 S at 1.43 Å
O ×4 at 0.9805 0.0786 0.0271; neighbours 1 S at 1.45 Å
O ×4 at 0.7146 0.1785 0.0465; neighbours 1 S at 1.47 Å
O ×4 at 0.7278 0.1284 0.8238; neighbours 1 S at 1.46 Å
Volume 251.3 Å³ per formula unit, formation energy -10.54 eV per formula unit

Na14Ga4Ta4Si11SO48
Space group P1 (No. 1), 246 atoms in the conventional cell
Cell: a = 8.880 Å, b = 15.409 Å, c = 21.629 Å, α = 89.81 °, β = 89.89 °, γ = 89.89 °
Na: neighbours 6 to 8 O at 2.26–3.05 Å
Ta: neighbours 6 O at 1.84–2.22 Å
Ga: neighbours 5 to 6 O at 1.85–2.28 Å
Si: neighbours 4 O at 1.58–1.68 Å
S: neighbours 4 O at 1.45–1.50 Å
O: neighbours 0 to 1 S at 1.45–1.50 Å, 0 to 1 Ga at 1.85–2.28 Å, 0 to 3 Na at 2.26–3.05 Å, 0 to 1 Si at 1.58–1.68 Å, 0 to 1 Ta at 1.84–2.22 Å
Volume 986.5 Å³ per formula unit, formation energy -223.50 eV per formula unit

Li3Mn2Si2O8
Space group P1 (No. 1), 15 atoms in the conventional cell
Cell: a = 4.871 Å, b = 5.298 Å, c = 6.527 Å, α = 92.36 °, β = 90.19 °, γ = 92.06 °
Li ×1 at 0.5014 0.1797 0.9992; neighbours 4 O at 1.93–2.18 Å
Li ×1 at 0.9940 0.8143 0.5090; neighbours 4 O at 1.83–2.05 Å
Li ×1 at 0.9917 0.3417 0.7567; neighbours 4 O at 1.92–2.22 Å
Mn ×1 at 0.9972 0.8248 0.0264; neighbours 4 O at 1.99–2.06 Å
Mn ×1 at 0.4859 0.1644 0.4896; neighbours 4 O at 1.83–1.96 Å
Si ×1 at 0.0075 0.3325 0.2511; neighbours 4 O at 1.59–1.67 Å
Si ×1 at 0.5100 0.6769 0.7577; neighbours 4 O at 1.60–1.66 Å
O ×1 at 0.9019 0.2013 0.0326; neighbours 1 Si at 1.63 Å, 2 Li at 1.96–2.02 Å, 1 Mn at 2.06 Å
O ×1 at 0.3424 0.2934 0.2561; neighbours 1 Si at 1.65 Å, 1 Mn at 1.84 Å, 1 Li at 1.93 Å
O ×1 at 0.9347 0.6221 0.2724; neighbours 1 Si at 1.59 Å, 1 Li at 1.83 Å, 1 Mn at 1.99 Å
O ×1 at 0.8852 0.1738 0.4484; neighbours 1 Si at 1.67 Å, 1 Mn at 1.96 Å, 2 Li at 2.05–2.22 Å
O ×1 at 0.4035 0.8421 0.5677; neighbours 1 Si at 1.64 Å, 1 Mn at 1.83 Å, 1 Li at 2.03 Å
O ×1 at 0.8430 0.6723 0.7525; neighbours 1 Si at 1.62 Å, 2 Li at 1.92 Å, 1 Mn at 2.06 Å
O ×1 at 0.3896 0.3805 0.7285; neighbours 1 Si at 1.66 Å, 2 Li at 1.95–2.18 Å, 1 Mn at 1.96 Å
O ×1 at 0.4086 0.8181 0.9643; neighbours 1 Si at 1.60 Å, 1 Li at 1.96 Å, 1 Mn at 2.05 Å
Volume 168.2 Å³ per formula unit, formation energy -38.47 eV per formula unit